Mixtures of solids and their lowest-energy products at 0 K (computed, from a machine-learned potential)

DyBr3 + Bi: no products of lower energy found
IrF4 + 2 Ca → Ir + 2 CaF2   -429 ± 3 kcal/mol
3 TbCl3 + 3 Tm → Tb + Tb2Cl3 + 3 TmCl2   -36 ± 7 kcal/mol
2 Rh2O3 + 3 Ru → 4 Rh + 3 RuO2   -25 ± 6 kcal/mol